# Relaxed crystal structure (computed, ±0.05 eV/atom)

### Na3N
Space group P6/mmm (No. 191), 4 atoms in the conventional cell
Cell: a = 4.418 Å, c = 4.721 Å
Na ×2 at 0.3333 0.6667 0.0000; neighbours 3 N at 2.55 Å
Na ×1 at 0.0000 0.0000 0.5000; neighbours 2 N at 2.36 Å
N ×1 at 0.0000 0.0000 0.0000; neighbours 8 Na at 2.36–2.55 Å
Volume 79.8 Å³ per formula unit, formation energy 0.227 eV/atom
Same arrangement of atoms: DyH3, Li3N

---

# Relaxed crystal structure (±3 kJ/mol per atom)

### Cu9Dy2Ti12O36
Space group P-3 (No. 147), 59 atoms in the conventional cell
Cell: a = 10.386 Å, c = 6.376 Å
Dy ×2 at 0.3333 0.6667 0.8297; neighbours 12 O at 2.53–2.55 Å
Ti ×3 at 0.0000 0.5000 0.0000; neighbours 6 O at 1.94 Å
Ti ×6 at 0.3190 0.1613 0.3376; neighbours 6 O at 1.87–2.05 Å
Ti ×1 at 0.0000 0.0000 0.0000; neighbours 6 O at 1.95 Å
Ti ×2 at 0.3333 0.6667 0.3409; neighbours 6 O at 1.91–1.98 Å
Cu ×6 at 0.3371 0.1688 0.8400; neighbours 4 O at 1.95 Å
Cu ×3 at 0.0000 0.5000 0.5000; neighbours 4 O at 1.97 Å
O ×6 at 0.2705 0.2265 0.5885; neighbours 2 Ti at 1.90 Å, 1 Cu at 1.96 Å
O ×6 at 0.5888 0.8825 0.9105; neighbours 2 Ti at 1.95–2.01 Å, 1 Cu at 1.95 Å, 1 Dy at 2.53 Å
O ×6 at 0.9249 0.5512 0.2484; neighbours 2 Ti at 1.95–2.01 Å, 1 Cu at 1.97 Å, 1 Dy at 2.55 Å
O ×6 at 0.8066 0.3152 0.4845; neighbours 2 Ti at 1.91–2.05 Å, 1 Cu at 1.97 Å, 1 Dy at 2.54 Å
O ×6 at 0.1476 0.9823 0.8316; neighbours 2 Ti at 1.87–1.95 Å, 1 Cu at 1.95 Å
O ×6 at 0.4719 0.6480 0.1466; neighbours 2 Ti at 1.94–1.98 Å, 1 Cu at 1.95 Å, 1 Dy at 2.54 Å
Volume 595.6 Å³ per formula unit, formation energy -14854 kJ/mol